Reaction energies between solids at 0 K (computed, from a machine-learned potential)

BaO + PuO2 ⟶ BaPuO3
Formation energies (kcal/mol): BaO -132.1; PuO2 -249.5; BaPuO3 -394.5.
ΔE = 1×(-394.5) − 1×(-132.1) − 1×(-249.5) ≈ -13 ± 1.9 kcal/mol

4 SiS2 + 3 Ce2S3 ⟶ Ce6Si4S17
Formation energies (kcal/mol): SiS2 -54.4; Ce2S3 -284.2; Ce6Si4S17 -1099.4.
ΔE = 1×(-1099.4) − 4×(-54.4) − 3×(-284.2) ≈ -29 ± 14 kcal/mol

* * *

2 KCl + CeCl3 ⟶ K2CeCl5   -29 ± 6 kJ/mol
2 LiF + FeF2 ⟶ Li2FeF4   20 ± 5 kJ/mol

* * *

AlCl3 + ICl3 -> AlICl6   -0.05 ± 0.06 eV
2 BaCl2 + DyCl3 -> Ba2DyCl7   -0.27 ± 0.07 eV
6 TiO2 + Rb2O -> Rb2Ti6O13   -3.93 ± 0.3 eV
2 SbF5 + BrF5 -> Sb2BrF15   -0.48 ± 0.13 eV
2 CuO + MgO -> MgCu2O3   0.12 ± 0.1 eV
RbCl + PdCl2 -> RbPdCl3   -0.04 ± 0.04 eV

* * *

BiBr3 + AlBr3 → AlBiBr6   -13 ± 6 kJ/mol
4 CoO + 5 K2O → K10Co4O9   -388 ± 40 kJ/mol
2 SbF5 + TeF4 → Sb2TeF14   -70 ± 50 kJ/mol
Si3N4 + Mg3N2 → 3 MgSiN2   -276 ± 40 kJ/mol

* * *

3 B2O3 + 2 Lu2O3 ⟶ Lu4B6O15   -2.39 ± 0.4 eV
LiF + InF3 ⟶ LiInF4   -0.13 ± 0.04 eV
GeI2 + TlI ⟶ TlGeI3   -0.07 ± 0.04 eV
3 B2O3 + Bi2O3 ⟶ 2 BiB3O6   -1.43 ± 0.3 eV
ThSe2 + MnSe ⟶ MnThSe3   -0.06 ± 0.15 eV
2 KBr + SmBr3 ⟶ K2SmBr5   -0.38 ± 0.06 eV

* * *

2 SiO2 + Rb2O → Rb2Si2O5   -3.28 ± 0.15 eV
As2O5 + 3 PbO → Pb3As2O8   -2.69 ± 0.2 eV
Na2O + Rh2O3 → 2 NaRhO2   -2.28 ± 0.13 eV
MnF4 + 3 LiF → Li3MnF7   -0.34 ± 0.08 eV
BaO + Eu2O3 → BaEu2O4   -0.18 ± 0.12 eV
2 MgO + PtO2 → Mg2PtO4   -0.19 ± 0.12 eV